Ternary oxides from BaO and oxides of the 5d metals (computed, ±0.08 eV)

Hf: reaction HfO2 + BaO → BaHfO3; reaction energy per formula unit formed −1.35 eV. W: reaction WO2 + BaO → BaWO3; reaction energy per formula unit formed −1.13 eV. Re: reaction ReO2 + BaO → BaReO3; reaction energy per formula unit formed −0.91 eV. Os: reaction OsO2 + BaO → BaOsO3; reaction energy per formula unit formed −0.84 eV. Ir: reaction IrO2 + BaO → BaIrO3; reaction energy per formula unit formed −0.73 eV. Pt: reaction PtO2 + BaO → BaPtO3; reaction energy per formula unit formed −0.97 eV.